## DyYZ2 (Fm-3m), Z = Al, In and Tl (calculated, ±0.05 eV/atom)

| compound | a (Å) | volume per formula unit (Å³) | shortest distance from Z (Å) | formation energy from the elements (eV/atom) |
| --- | --- | --- | --- | --- |
| DyYAl2 | 7.144 | 91.1 | 3.09 | -0.464 |
| DyYIn2 | 7.436 | 102.8 | 3.22 | -0.586 |
| DyYTl2 | 7.483 | 104.8 | 3.24 | -0.531 |

* * *

## Crystal structures (±5 kJ/mol per atom)

### Dy2Zn17
Space group R-3m (No. 166), 57 atoms in the conventional cell
Cell: a = 8.915 Å, c = 13.074 Å
Dy ×6 at 0.6667 0.3333 0.9983
Zn ×18 at 0.5046 0.0091 0.8475
Zn ×6 at 0.6667 0.3333 0.4332
Zn ×9 at 0.1667 0.3333 0.8333
Zn ×18 at 0.7022 0.0000 0.0000
Volume 300.0 Å³ per formula unit, formation energy -456 kJ/mol
Same arrangement of atoms: Ba2Mg17, Pr2Zn17, Er2Zn17, Lu2Zn17

---

### Dy2Zn17
Space group P6_3/mmc (No. 194), 38 atoms in the conventional cell
Cell: a = 8.916 Å, c = 8.717 Å
Dy ×2 at 0.0000 0.0000 0.2500
Dy ×2 at 0.6667 0.3333 0.2500
Zn ×12 at 0.0375 0.6711 0.2500
Zn ×6 at 0.5000 0.0000 0.5000
Zn ×12 at 0.3242 0.1621 0.0208
Zn ×4 at 0.3333 0.6667 0.3992
Volume 300.0 Å³ per formula unit, formation energy -455 kJ/mol
Same arrangement of atoms: Ho2Zn17, Lu2Ni17, Pu2Ni17, Y2Ni17

---

### DyZn
Space group Pm-3m (No. 221), 2 atoms in the conventional cell
Cell: a = 3.535 Å
Dy ×1 at 0.0000 0.0000 0.0000
Zn ×1 at 0.5000 0.5000 0.5000
Volume 44.2 Å³ per formula unit, formation energy -72 kJ/mol
Same arrangement of atoms: MgGd, HoCu, ThTe, ReC

* * *

## Dy2Zr2O7 polymorphs (±7 meV/atom)

A) P4_12_12, 164.0 Å³ per formula unit, energy above the lowest 113 meV/atom
   Dy: 7 O at 2.20–2.53 Å
   Zr: 5 O at 1.98–2.27 Å
   O: 1 to 2 Zr at 1.98–2.27 Å, 0 to 3 Dy at 2.20–2.53 Å

B) Pmma, 139.5 Å³ per formula unit, energy above the lowest 123 meV/atom
   Dy: 6 O at 2.17–2.29 Å
   Zr: 8 O at 2.14–2.51 Å
   O: 0 to 3 Dy at 2.17–2.29 Å, 1 to 4 Zr at 2.14–2.51 Å

C) P2_1, 143.6 Å³ per formula unit, energy above the lowest 19 meV/atom
   Dy: 7 to 8 O at 2.21–2.88 Å
   Zr: 6 O at 1.96–2.38 Å
   O: 1 to 2 Zr at 1.96–2.38 Å, 1 to 3 Dy at 2.21–2.88 Å

D) Fd-3m, 143.1 Å³ per formula unit, energy above the lowest 0 meV/atom
   Dy: 8 O at 2.26–2.49 Å
   Zr: 6 O at 2.08 Å
   O: 2 to 4 Dy at 2.26–2.49 Å, 0 to 2 Zr at 2.08 Å

* * *

## Dy3Zr polymorphs (±3 kJ/mol)

a) I4/mmm, 112.0 Å³ per formula unit, relative energy 0.0 kJ/mol
   Dy: 8 Dy at 3.41 Å, 4 Zr at 3.41 Å
   Dy: 8 Dy at 3.41 Å, 4 Zr at 3.41 Å
   Zr: 12 Dy at 3.41 Å
b) Pm-3m, 111.9 Å³ per formula unit, relative energy 0.8 kJ/mol
   Dy: 8 Dy at 3.41 Å, 4 Zr at 3.41 Å
   Zr: 12 Dy at 3.41 Å

* * *

## Crystal structures (±0.05 eV per atom)

DyZrF7
Space group P2_1 (No. 4), 18 atoms in the conventional cell
Cell: a = 6.035 Å, b = 5.755 Å, c = 8.202 Å, β = 102.87 °
Dy ×2 at 0.3457 0.8011 0.3123
Zr ×2 at 0.1860 0.7934 0.7747
F ×2 at 0.5407 0.5983 0.5193
F ×2 at 0.0609 0.0568 0.2344
F ×2 at 0.0626 0.5328 0.2447
F ×2 at 0.5648 0.5284 0.2085
F ×2 at 0.2339 0.8000 0.0237
F ×2 at 0.1383 0.7913 0.5255
F ×2 at 0.6009 0.0214 0.2088
Volume 138.8 Å³ per formula unit, formation energy −37.39 eV per formula unit

Mg14NiAl
Space group P-6m2 (No. 187), 16 atoms in the conventional cell
Cell: a = 6.217 Å, c = 9.938 Å
Mg ×3 at 0.0017 0.5008 0.0000
Mg ×3 at 0.9959 0.4980 0.5000
Mg ×6 at 0.1609 0.8391 0.2591
Mg ×2 at 0.6667 0.3333 0.2476
Al ×1 at 0.0000 0.0000 0.0000
Ni ×1 at 0.0000 0.0000 0.5000
Volume 332.7 Å³ per formula unit, formation energy 0.38 eV per formula unit
Same arrangement of atoms: NaMg14Mo, Mg14LaTi, Mg14GaBi, Mg14CeHf

Mn7GeN6
Space group Pbcn (No. 60), 56 atoms in the conventional cell
Cell: a = 8.990 Å, b = 7.412 Å, c = 9.744 Å
Mn ×8 at 0.0873 0.1401 0.4720
Mn ×8 at 0.2297 0.1385 0.0830
Mn ×8 at 0.3648 0.1367 0.3356
Mn ×4 at 0.0000 0.9283 0.2500
Ge ×4 at 0.0000 0.3186 0.2500
N ×8 at 0.1493 0.1225 0.2756
N ×8 at 0.2910 0.8948 0.0183
N ×8 at 0.4307 0.2223 0.1396
Volume 162.3 Å³ per formula unit, formation energy −0.51 eV per formula unit

NaHoTl2
Space group Fm-3m (No. 225), 16 atoms in the conventional cell
Cell: a = 7.406 Å
Na ×4 at 0.0000 0.0000 0.0000
Ho ×4 at 0.5000 0.5000 0.5000
Tl ×8 at 0.2500 0.2500 0.2500
Volume 101.6 Å³ per formula unit, formation energy −1.27 eV per formula unit
Same arrangement of atoms: YbPmZn2, Be2TiPd, Mg2LuSc, ScZnHg2

* * *

## AErX2 (Fm-3m), volume per formula unit in Å³ (±2%)

| A \ X | Zn | Cd | Hg |
| --- | --- | --- | --- |
| Sm | 90.0 |  | 99.6 |
| Ho | 86.7 | 99.1 | 96.0 |
| Tm |  | 98.1 | 95.2 |
| Yb | 88.9 |  | 98.0 |